Mixtures of solids and their lowest-energy products at 0 K (calculated, from a machine-learned potential)

HfCl4 + Hg: no products of lower energy found
AsF5 + TbF3: no products of lower energy found
ReF7 + AgF → AgF2 + ReF6   -5 ± 1.7 kcal/mol
HfCl4 + TaCl5: no products of lower energy found